Relaxed crystal structures (computed, ±0.07 eV/atom)

BaCrO4
Space group Pna2_1 (No. 33), 24 atoms in the conventional cell
Cell: a = 9.070 Å, b = 7.291 Å, c = 5.494 Å
Ba ×4 at 0.6837 0.1551 0.7722; neighbours 12 O at 2.73–3.46 Å
Cr ×4 at 0.5559 0.6950 0.7480; neighbours 4 O at 1.64–1.66 Å
O ×4 at 0.3856 0.6216 0.7284; neighbours 1 Cr at 1.64 Å, 3 Ba at 2.73–3.46 Å
O ×4 at 0.6777 0.5294 0.7247; neighbours 1 Cr at 1.64 Å, 3 Ba at 2.74–3.39 Å
O ×4 at 0.4198 0.1929 0.5064; neighbours 1 Cr at 1.65 Å, 3 Ba at 2.82–3.00 Å
O ×4 at 0.0841 0.6607 0.5201; neighbours 1 Cr at 1.66 Å, 3 Ba at 2.79–2.84 Å
Volume 90.8 Å³ per formula unit, formation energy -2.501 eV/atom

PuU3W4C6
Space group Pm (No. 6), 14 atoms in the conventional cell
Cell: a = 5.604 Å, b = 3.191 Å, c = 11.319 Å, β = 102.74 °
Pu ×1 at 0.7298 0.0000 0.8945; neighbours 5 C at 2.44–2.53 Å, 7 W at 3.19–3.36 Å, 2 Pu at 3.19 Å, 6 U at 3.43–4.69 Å
U ×1 at 0.2215 0.5000 0.3933; neighbours 5 C at 2.41–2.50 Å, 8 U at 3.19–4.74 Å, 7 W at 3.20–3.33 Å
U ×1 at 0.7781 0.5000 0.6087; neighbours 5 C at 2.39–2.50 Å, 6 U at 3.19–4.74 Å, 7 W at 3.21–3.31 Å, 2 Pu at 3.67 Å
U ×1 at 0.2717 0.0000 0.1067; neighbours 5 C at 2.42–2.49 Å, 4 U at 3.19–3.68 Å, 7 W at 3.19–3.34 Å, 4 Pu at 3.43–4.69 Å
W ×1 at 0.2868 0.0000 0.6509; neighbours 4 C at 2.08–2.17 Å, 4 W at 2.80–3.19 Å, 6 U at 3.21–3.31 Å, 1 Pu at 3.28 Å
W ×1 at 0.7773 0.5000 0.1540; neighbours 4 C at 2.07–2.16 Å, 4 W at 2.79–3.19 Å, 5 U at 3.19–3.34 Å, 2 Pu at 3.30 Å
W ×1 at 0.2256 0.5000 0.8448; neighbours 4 C at 2.06–2.13 Å, 4 W at 2.80–3.19 Å, 4 Pu at 3.19–3.36 Å, 3 U at 3.24–3.33 Å
W ×1 at 0.7139 0.0000 0.3474; neighbours 4 C at 2.08–2.17 Å, 4 W at 2.79–3.19 Å, 7 U at 3.20–3.33 Å
C ×1 at 0.4957 0.5000 0.0012; neighbours 2 W at 2.06 Å, 2 U at 2.49 Å, 2 Pu at 2.53 Å
C ×1 at 0.9984 0.0000 0.4999; neighbours 2 W at 2.08 Å, 4 U at 2.50 Å
C ×1 at 0.5027 0.5000 0.7424; neighbours 3 W at 2.13 Å, 1 U at 2.39 Å, 2 Pu at 2.48 Å
C ×1 at 0.9971 0.0000 0.2443; neighbours 3 W at 2.13–2.17 Å, 3 U at 2.42–2.46 Å
C ×1 at 0.0069 0.0000 0.7558; neighbours 3 W at 2.13–2.17 Å, 1 Pu at 2.44 Å, 2 U at 2.45 Å
C ×1 at 0.4944 0.5000 0.2560; neighbours 3 W at 2.14–2.16 Å, 3 U at 2.41–2.46 Å
Volume 197.5 Å³ per formula unit, formation energy -0.257 eV/atom